Relaxed crystal structure (calculated, ±0.03 eV per atom)

AgVP2Se6
Space group P1 (No. 1), 10 atoms in the conventional cell
Cell: a = 6.302 Å, b = 6.305 Å, c = 6.943 Å, α = 81.81 °, β = 73.16 °, γ = 60.89 °
V ×1; neighbours 6 Se at 2.51–2.63 Å
Ag ×1; neighbours 6 Se at 2.80–2.95 Å
P ×1; neighbours 3 Se at 2.18–2.22 Å, 1 P at 2.19 Å
P ×1; neighbours 3 Se at 2.18–2.22 Å, 1 P at 2.19 Å
Se ×1; neighbours 1 P at 2.18 Å, 1 V at 2.59 Å, 1 Ag at 2.95 Å
Se ×1; neighbours 1 P at 2.22 Å, 1 V at 2.52 Å, 1 Ag at 2.82 Å
Se ×1; neighbours 1 P at 2.19 Å, 1 V at 2.63 Å, 1 Ag at 2.84 Å
Se ×1; neighbours 1 P at 2.22 Å, 1 V at 2.51 Å, 1 Ag at 2.80 Å
Se ×1; neighbours 1 P at 2.19 Å, 1 V at 2.63 Å, 1 Ag at 2.85 Å
Se ×1; neighbours 1 P at 2.18 Å, 1 V at 2.59 Å, 1 Ag at 2.92 Å
Volume 230.7 Å³ per formula unit, formation energy -3.53 eV per formula unit

* * *

Relaxed crystal structures (±0.05 eV per atom)

### Mg14ZnAl
Space group P-6m2 (No. 187), 16 atoms in the conventional cell
Cell: a = 6.264 Å, c = 10.163 Å
Mg ×3 at 0.9995 0.4997 0.0000; neighbours 10 Mg at 3.11–3.14 Å, 2 Al at 3.13 Å
Mg ×3 at 0.9987 0.4993 0.5000; neighbours 10 Mg at 3.12–3.14 Å, 2 Zn at 3.13 Å
Mg ×6 at 0.1639 0.8361 0.2513; neighbours 10 Mg at 3.08–3.18 Å, 1 Zn at 3.09 Å, 1 Al at 3.11 Å
Mg ×2 at 0.6667 0.3333 0.2498; neighbours 12 Mg at 3.11–3.13 Å
Al ×1 at 0.0000 0.0000 0.0000; neighbours 12 Mg at 3.11–3.13 Å
Zn ×1 at 0.0000 0.0000 0.5000; neighbours 12 Mg at 3.09–3.13 Å
Volume 345.3 Å³ per formula unit, formation energy 0.15 eV per formula unit
Same arrangement of atoms: CaMg14Co, Mg14NbMn, CaMg14Bi, SrMg14Nb

---

### Sr7ReN6
Space group Ibam (No. 72), 56 atoms in the conventional cell
Cell: a = 6.799 Å, b = 12.132 Å, c = 13.028 Å
Sr ×8 at 0.2344 0.0407 0.5000; neighbours 4 N at 2.56–2.72 Å
Sr ×16 at 0.8662 0.7220 0.3708; neighbours 5 N at 2.57–2.73 Å
Sr ×4 at 0.5000 0.5000 0.2500; neighbours 4 N at 2.59 Å
Re ×4 at 0.0000 0.5000 0.2500; neighbours 4 N at 1.94 Å
N ×16 at 0.8142 0.6058 0.1955; neighbours 1 Re at 1.94 Å, 5 Sr at 2.57–2.73 Å
N ×8 at 0.5947 0.6556 0.5000; neighbours 6 Sr at 2.56–2.73 Å
Volume 268.7 Å³ per formula unit, formation energy −8.40 eV per formula unit